## Relaxed crystal structure (calculated, machine-learned potential, ±0.05 eV/atom)

CoH3CPO4
Space group Pnma (No. 62), 40 atoms in the conventional cell
Cell: a = 14.818 Å, b = 5.650 Å, c = 4.713 Å
Co ×4 at 0.7654 0.2500 0.7078; neighbours 6 O at 1.61–2.12 Å
P ×4 at 0.8534 0.7500 0.7638; neighbours 3 O at 1.51–1.56 Å, 1 C at 1.77 Å
H ×8 at 0.0017 0.5941 0.7235; neighbours 1 C at 1.09 Å
H ×4 at 0.9858 0.7500 0.0467; neighbours 1 C at 1.09 Å
C ×4 at 0.9717 0.7500 0.8203; neighbours 3 H at 1.09 Å, 1 P at 1.77 Å
O ×8 at 0.8098 0.9632 0.9226; neighbours 1 P at 1.56 Å, 2 Co at 2.02–2.12 Å
O ×4 at 0.8387 0.7500 0.4468; neighbours 1 P at 1.51 Å, 1 Co at 1.91 Å
O ×4 at 0.8543 0.2500 0.5099; neighbours 1 Co at 1.61 Å
Volume 98.6 Å³ per formula unit, formation energy -1.006 eV/atom